Crystal structures (calculated, ±0.05 eV/atom)

### YC6N9
Space group Cmcm (No. 63), 64 atoms in the conventional cell
Cell: a = 7.713 Å, b = 11.183 Å, c = 9.971 Å
Y ×4; neighbours 9 N at 2.42–2.72 Å
C ×8; neighbours 2 N at 1.16–1.31 Å
C ×16; neighbours 2 N at 1.16–1.31 Å
N ×4; neighbours 2 C at 1.31 Å, 1 Y at 2.63 Å
N ×8; neighbours 1 C at 1.16 Å, 1 Y at 2.42 Å
N ×8; neighbours 2 C at 1.31 Å, 1 Y at 2.72 Å
N ×16; neighbours 1 C at 1.16 Å, 1 Y at 2.42 Å
Volume 215.0 Å³ per formula unit, formation energy 0.032 eV/atom

---

### MgY2ZrO6
Space group Fm-3m (No. 225), 40 atoms in the conventional cell
Cell: a = 7.858 Å
Y ×8; neighbours 12 O at 2.78 Å
Mg ×4; neighbours 6 O at 1.92 Å
Zr ×4; neighbours 6 O at 2.01 Å
O ×24; neighbours 1 Mg at 1.92 Å, 1 Zr at 2.01 Å, 4 Y at 2.78 Å
Volume 121.3 Å³ per formula unit, formation energy -3.262 eV/atom

---

### LiPt2Zn
Space group Fm-3m (No. 225), 16 atoms in the conventional cell
Cell: a = 5.947 Å
Li ×4; neighbours 8 Pt at 2.57 Å, 6 Zn at 2.97 Å
Zn ×4; neighbours 8 Pt at 2.57 Å, 6 Li at 2.97 Å
Pt ×8; neighbours 4 Zn at 2.57 Å, 4 Li at 2.57 Å, 6 Pt at 2.97 Å
Volume 52.6 Å³ per formula unit, formation energy -0.557 eV/atom

---

### Na2Co3O6
Space group Amm2 (No. 38), 44 atoms in the conventional cell
Cell: a = 6.504 Å, b = 7.979 Å, c = 10.972 Å
Na ×2; neighbours 6 O at 2.29–2.40 Å
Na ×2; neighbours 6 O at 2.38–2.50 Å
Na ×4; neighbours 6 O at 2.34–2.47 Å
Co ×8; neighbours 4 O at 1.79–1.83 Å
Co ×4; neighbours 4 O at 1.80 Å
O ×8; neighbours 2 Co at 1.81 Å, 2 Na at 2.34–2.50 Å
O ×8; neighbours 2 Co at 1.80 Å, 2 Na at 2.39 Å
O ×4; neighbours 2 Co at 1.79 Å, 1 Na at 2.29 Å
O ×4; neighbours 2 Co at 1.83 Å, 3 Na at 2.38–2.47 Å
Volume 142.3 Å³ per formula unit, formation energy -1.150 eV/atom

---

### Sr2Cu2NiS2O2
Space group I4/mmm (No. 139), 18 atoms in the conventional cell
Cell: a = 3.857 Å, c = 18.400 Å
Sr ×4; neighbours 4 O at 2.56 Å, 4 S at 3.10 Å
Cu ×4; neighbours 4 S at 2.41 Å
Ni ×2; neighbours 4 O at 1.93 Å
S ×4; neighbours 4 Cu at 2.41 Å, 4 Sr at 3.10 Å
O ×4; neighbours 2 Ni at 1.93 Å, 4 Sr at 2.56 Å
Volume 136.9 Å³ per formula unit, formation energy -1.631 eV/atom

---

### CaPd3O4
Space group Pm-3n (No. 223), 16 atoms in the conventional cell
Cell: a = 5.721 Å
Ca ×2; neighbours 8 O at 2.48 Å
Pd ×6; neighbours 4 O at 2.02 Å
O ×8; neighbours 3 Pd at 2.02 Å, 2 Ca at 2.48 Å
Volume 93.6 Å³ per formula unit, formation energy -1.351 eV/atom